## Crystal structure (calculated, from a machine-learned potential, ±0.03 eV/atom)

### Li3Fe8B8O24
Space group P1 (No. 1), 43 atoms in the conventional cell
Cell: a = 5.153 Å, b = 8.986 Å, c = 9.785 Å, α = 90.80 °, β = 90.12 °, γ = 90.73 °
Li ×1 at 0.6695 0.3241 0.5850; neighbours 4 O at 1.86–2.08 Å
Li ×1 at 0.6761 0.3250 0.0959; neighbours 4 O at 1.95–2.06 Å
Li ×1 at 0.1521 0.8257 0.6391; neighbours 4 O at 1.86–2.03 Å
Fe ×1 at 0.8469 0.8316 0.3711; neighbours 5 O at 1.85–2.07 Å
Fe ×1 at 0.8327 0.5019 0.8681; neighbours 5 O at 1.87–2.12 Å
Fe ×1 at 0.6820 0.9905 0.1235; neighbours 5 O at 1.92–1.99 Å
Fe ×1 at 0.6378 0.6576 0.6196; neighbours 5 O at 1.92–2.13 Å
Fe ×1 at 0.3236 0.3371 0.3672; neighbours 5 O at 1.88–2.08 Å
Fe ×1 at 0.3322 0.0069 0.8710; neighbours 5 O at 1.86–2.06 Å
Fe ×1 at 0.1530 0.1580 0.6206; neighbours 5 O at 1.92–2.13 Å
Fe ×1 at 0.1867 0.5195 0.1237; neighbours 5 O at 1.86–2.12 Å
B ×1 at 0.8320 0.5000 0.3712; neighbours 3 O at 1.36–1.38 Å
B ×1 at 0.8291 0.8319 0.8666; neighbours 3 O at 1.35–1.39 Å
B ×1 at 0.6616 0.9980 0.6192; neighbours 3 O at 1.35–1.39 Å
B ×1 at 0.6793 0.6707 0.1232; neighbours 3 O at 1.33–1.41 Å
B ×1 at 0.3447 0.9968 0.3722; neighbours 3 O at 1.35–1.40 Å
B ×1 at 0.3327 0.3340 0.8767; neighbours 3 O at 1.36–1.38 Å
B ×1 at 0.1514 0.4956 0.6215; neighbours 3 O at 1.34–1.40 Å
B ×1 at 0.1758 0.1715 0.1202; neighbours 3 O at 1.36–1.40 Å
O ×1 at 0.8913 0.4778 0.6610; neighbours 1 B at 1.40 Å, 1 Li at 1.92 Å, 2 Fe at 2.06–2.13 Å
O ×1 at 0.9127 0.1603 0.1239; neighbours 1 B at 1.36 Å, 1 Fe at 1.92 Å, 1 Li at 1.95 Å
O ×1 at 0.8314 0.7952 0.1629; neighbours 1 B at 1.41 Å, 2 Fe at 1.97–2.06 Å
O ×1 at 0.7836 0.8680 0.5772; neighbours 1 B at 1.39 Å, 1 Li at 2.03 Å, 2 Fe at 2.07 Å
O ×1 at 0.7824 0.1316 0.6160; neighbours 1 B at 1.35 Å, 1 Li at 1.86 Å, 1 Fe at 1.92 Å
O ×1 at 0.8090 0.5419 0.0816; neighbours 1 B at 1.40 Å, 2 Fe at 2.00–2.12 Å, 1 Li at 2.06 Å
O ×1 at 0.6834 0.3739 0.3778; neighbours 1 B at 1.36 Å, 1 Fe at 1.88 Å, 1 Li at 2.08 Å
O ×1 at 0.6737 0.9406 0.9247; neighbours 1 B at 1.39 Å, 2 Fe at 1.94–1.99 Å
O ×1 at 0.7346 0.6345 0.4124; neighbours 1 B at 1.37 Å, 2 Fe at 1.90–2.10 Å
O ×1 at 0.7182 0.6973 0.8298; neighbours 1 B at 1.37 Å, 2 Fe at 1.90–2.12 Å
O ×1 at 0.5955 0.3442 0.8902; neighbours 1 B at 1.36 Å, 1 Fe at 1.87 Å, 1 Li at 2.06 Å
O ×1 at 0.5977 0.9863 0.3223; neighbours 1 B at 1.40 Å, 2 Fe at 1.97–1.99 Å
O ×1 at 0.4070 0.9863 0.6654; neighbours 1 B at 1.39 Å, 1 Li at 1.95 Å, 2 Fe at 2.06–2.09 Å
O ×1 at 0.4218 0.6777 0.1258; neighbours 1 B at 1.33 Å, 1 Fe at 1.86 Å
O ×1 at 0.3096 0.3015 0.1595; neighbours 1 B at 1.40 Å, 1 Li at 2.00 Å, 2 Fe at 2.05–2.10 Å
O ×1 at 0.2850 0.3697 0.5772; neighbours 1 B at 1.40 Å, 1 Li at 2.03 Å, 2 Fe at 2.06–2.08 Å
O ×1 at 0.2670 0.6302 0.6255; neighbours 1 B at 1.34 Å, 1 Li at 1.86 Å, 1 Fe at 1.92 Å
O ×1 at 0.3273 0.0544 0.0746; neighbours 1 B at 1.39 Å, 2 Fe at 1.98–2.03 Å
O ×1 at 0.1791 0.4518 0.9157; neighbours 1 B at 1.38 Å, 2 Fe at 1.91–2.12 Å
O ×1 at 0.1975 0.8735 0.3891; neighbours 1 B at 1.35 Å, 1 Fe at 1.85 Å
O ×1 at 0.2539 0.1347 0.4106; neighbours 1 B at 1.38 Å, 2 Fe at 1.90–2.13 Å
O ×1 at 0.2186 0.2036 0.8304; neighbours 1 B at 1.38 Å, 2 Fe at 1.92–2.11 Å
O ×1 at 0.0816 0.8597 0.8414; neighbours 1 B at 1.35 Å, 1 Fe at 1.86 Å, 1 Li at 2.03 Å
O ×1 at 0.0864 0.4927 0.3287; neighbours 1 B at 1.38 Å, 2 Fe at 1.91–2.09 Å
Volume 453.0 Å³ per formula unit, formation energy -2.161 eV/atom